Crystal structures (computed, machine-learned potential, ±5 kJ/mol per atom)

### MgZn2Mo3O8
Space group P1 (No. 1), 14 atoms in the conventional cell
Cell: a = 5.058 Å, b = 5.757 Å, c = 6.399 Å, α = 115.79 °, β = 110.21 °, γ = 93.87 °
Mg ×1; neighbours 5 O at 1.99–2.12 Å
Zn ×1; neighbours 5 O at 1.93–2.12 Å
Zn ×1; neighbours 4 O at 1.87–2.13 Å
Mo ×1; neighbours 6 O at 1.95–2.26 Å, 2 Mo at 2.52 Å
Mo ×1; neighbours 6 O at 2.03–2.12 Å, 2 Mo at 2.52 Å
Mo ×1; neighbours 6 O at 2.03–2.15 Å, 2 Mo at 2.52 Å
O ×1; neighbours 1 Zn at 1.93 Å, 1 Mg at 2.12 Å, 2 Mo at 2.12–2.15 Å
O ×1; neighbours 1 Zn at 2.02 Å, 1 Mg at 2.06 Å, 2 Mo at 2.06–2.11 Å
O ×1; neighbours 1 Mg at 2.03 Å, 3 Mo at 2.06–2.26 Å
O ×1; neighbours 3 Mo at 2.09 Å, 1 Mg at 2.10 Å, 1 Zn at 2.13 Å
O ×1; neighbours 1 Mg at 1.99 Å, 2 Mo at 2.12 Å, 1 Zn at 2.12 Å
O ×1; neighbours 1 Zn at 1.93 Å, 2 Mo at 1.95–2.03 Å
O ×1; neighbours 2 Zn at 1.87–2.01 Å, 2 Mo at 2.03 Å
O ×1; neighbours 2 Zn at 1.96–2.10 Å, 2 Mo at 2.06–2.08 Å
Volume 152.1 Å³ per formula unit, formation energy -2606 kJ/mol

---

### CsMo3Br3Cl4
Space group P31c (No. 159), 44 atoms in the conventional cell
Cell: a = 9.962 Å, c = 14.607 Å
Cs ×2; neighbours 6 Br at 3.53 Å, 6 Cl at 4.34–4.49 Å
Cs ×2; neighbours 8 Cl at 3.73–4.33 Å, 6 Br at 3.84–3.86 Å
Mo ×6; neighbours 4 Cl at 2.45–2.48 Å, 1 Br at 2.58 Å, 4 Mo at 2.59–2.61 Å
Mo ×6; neighbours 4 Cl at 2.45–2.48 Å, 1 Br at 2.58 Å, 4 Mo at 2.59–2.61 Å
Br ×6; neighbours 1 Mo at 2.58 Å, 2 Cs at 3.53–3.84 Å
Br ×6; neighbours 1 Mo at 2.58 Å, 2 Cs at 3.54–3.86 Å
Cl ×2; neighbours 3 Mo at 2.45 Å, 1 Cs at 4.29 Å
Cl ×6; neighbours 3 Mo at 2.46–2.48 Å, 2 Cs at 3.73–4.49 Å
Cl ×6; neighbours 3 Mo at 2.46–2.48 Å, 2 Cs at 3.78–4.34 Å
Cl ×2; neighbours 3 Mo at 2.45 Å, 1 Cs at 4.33 Å
Volume 313.9 Å³ per formula unit, formation energy -1251 kJ/mol

---

### US2O17
Space group P1 (No. 1), 40 atoms in the conventional cell
Cell: a = 7.805 Å, b = 8.228 Å, c = 10.135 Å, α = 91.00 °, β = 90.00 °, γ = 90.85 °
U ×1; neighbours 8 O at 1.77–2.95 Å
U ×1; neighbours 9 O at 1.77–3.27 Å
S ×1; neighbours 4 O at 1.42–1.51 Å
S ×1; neighbours 4 O at 1.42–1.50 Å
S ×1; neighbours 4 O at 1.42–1.51 Å
S ×1; neighbours 4 O at 1.42–1.51 Å
O ×1; neighbours 1 U at 1.80 Å
O ×1; neighbours 1 U at 1.80 Å
O ×1; neighbours 1 U at 1.79 Å
O ×1; neighbours 1 U at 1.79 Å
O ×1; neighbours 2 O at 1.26–1.27 Å
O ×1; neighbours 2 O at 1.26 Å, 1 U at 3.27 Å
O ×1; neighbours 1 U at 2.54 Å
O ×1; neighbours 1 U at 2.54 Å
O ×1; neighbours 1 O at 1.21 Å
O ×1; neighbours 1 O at 1.21 Å
O ×1; neighbours 1 O at 1.21 Å
O ×1; neighbours 1 O at 1.21 Å
O ×1; neighbours 1 U at 1.77 Å
O ×1; neighbours 1 U at 1.77 Å
O ×1; neighbours 1 S at 1.51 Å, 1 U at 2.25 Å
O ×1; neighbours 1 S at 1.50 Å, 1 U at 2.26 Å
O ×1; neighbours 1 S at 1.51 Å, 1 U at 2.28 Å
O ×1; neighbours 1 S at 1.51 Å, 1 U at 2.29 Å
O ×1; neighbours 1 S at 1.48 Å
O ×1; neighbours 1 S at 1.48 Å
O ×1; neighbours 1 S at 1.48 Å
O ×1; neighbours 1 S at 1.48 Å
O ×1; neighbours 1 S at 1.42 Å
O ×1; neighbours 1 S at 1.42 Å
O ×1; neighbours 1 S at 1.42 Å
O ×1; neighbours 1 S at 1.42 Å
O ×1; neighbours 1 S at 1.48 Å
O ×1; neighbours 1 S at 1.48 Å
O ×1; neighbours 1 S at 1.48 Å
O ×1; neighbours 1 S at 1.48 Å
O ×1; neighbours 1 O at 1.27 Å, 1 U at 2.70 Å
O ×1; neighbours 1 O at 1.27 Å, 1 U at 2.74 Å
O ×1; neighbours 1 O at 1.26 Å, 1 U at 2.88 Å
O ×1; neighbours 1 O at 1.26 Å, 1 U at 2.95 Å
Volume 325.3 Å³ per formula unit, formation energy -1371 kJ/mol

---

### Er3Os
Space group Pnma (No. 62), 16 atoms in the conventional cell
Cell: a = 7.361 Å, b = 8.927 Å, c = 6.132 Å
Er ×8; neighbours 3 Os at 2.83–3.08 Å, 11 Er at 3.37–3.85 Å
Er ×4; neighbours 3 Os at 2.74–3.72 Å, 12 Er at 3.45–4.00 Å
Os ×4; neighbours 9 Er at 2.74–3.72 Å
Volume 100.7 Å³ per formula unit, formation energy -93 kJ/mol

Polymorphs of ZnMo2O4 (±7 meV/atom)

A) Pc, 75.7 Å³ per formula unit, energy above the lowest 15 meV/atom
   Zn: 5 O at 1.95–2.30 Å
   Mo: 6 O at 2.06–2.15 Å, 3 Mo at 2.47–2.66 Å
   O: 1 to 2 Zn at 1.95–2.30 Å, 3 Mo at 2.06–2.15 Å

B) Cm, 77.2 Å³ per formula unit, energy above the lowest 48 meV/atom
   Zn: 4 to 6 O at 1.83–2.15 Å
   Mo: 4 to 6 O at 2.01–2.27 Å, 0 to 3 Mo at 2.52–2.79 Å
   O: 0 to 2 Zn at 1.83–2.15 Å, 2 to 4 Mo at 2.01–2.27 Å

C) F-43m, 77.4 Å³ per formula unit, energy above the lowest 0 meV/atom
   Zn: 4 O at 1.82–2.00 Å
   Mo: 6 O at 2.03–2.19 Å, 3 Mo at 2.66 Å
   O: 1 Zn at 1.82–2.00 Å, 3 Mo at 2.03–2.19 Å

D) P1, 77.8 Å³ per formula unit, energy above the lowest 129 meV/atom
   Zn: 2 O at 1.96–2.00 Å, 2 Zn at 2.44–2.46 Å
   Mo: 6 O at 1.90–2.15 Å, 2 to 4 Mo at 2.60–2.76 Å
   O: 3 Mo at 1.90–2.15 Å, 0 to 1 Zn at 1.96–2.00 Å

Polymorphs of Sr2MgZnMoO6 (±7 kJ/mol)

1) P1, 140.5 Å³ per formula unit, energy above the lowest 0.0 kJ/mol; a = 5.566 Å, b = 5.595 Å, c = 5.697 Å, α = 64.2 °, β = 61.8 °, γ = 80.6 °
   Sr: 8 to 9 O at 2.43–3.31 Å
   Mg: 5 O at 1.94–2.25 Å
   Zn: 4 O at 1.93–2.13 Å
   Mo: 6 O at 1.96–2.15 Å
   O: 0 to 1 Zn at 1.93–2.13 Å, 1 Mo at 1.96–2.15 Å, 0 to 1 Mg at 1.94–2.25 Å, 2 to 3 Sr at 2.43–3.31 Å

2) P-1, 147.5 Å³ per formula unit, energy above the lowest 110.3 kJ/mol; a = 5.302 Å, b = 5.511 Å, c = 5.884 Å, α = 112.5 °, β = 106.7 °, γ = 96.1 °
   Sr: 8 O at 2.46–3.23 Å
   Mg: 6 O at 1.99–2.18 Å
   Zn: 4 O at 1.92–2.18 Å
   Mo: 6 O at 1.96–2.13 Å
   O: 1 Mo at 1.96–2.13 Å, 1 Mg at 1.99–2.18 Å, 2 to 3 Sr at 2.46–3.23 Å, 0 to 1 Zn at 1.92–2.18 Å

LN (Fm-3m), L = Y, Zr, Nb and Ag (±0.05 eV/atom)

| compound | a (Å) | L–N distance (Å) | formation energy from the elements (eV/atom) |
| --- | --- | --- | --- |
| YN | 4.879 | 2.44 | -1.927 |
| ZrN | 4.561 | 2.28 | -1.887 |
| NbN | 4.389 | 2.19 | -1.054 |
| AgN | 4.554 | 2.28 | 1.754 |

MN (Fm-3m), M = Al, In and Tl

- AlN: a 4.027 Å, volume per formula unit 16.3 Å³, M–N distance 2.01 Å
- InN: a 4.625 Å, volume per formula unit 24.7 Å³, M–N distance 2.31 Å
- TlN: a 4.841 Å, volume per formula unit 28.4 Å³, M–N distance 2.42 Å

QN (Fm-3m), Q = Ce, Pr, Pm, Gd, Dy and Lu (±5 kJ/mol per atom)

{"compound": "CeN", "a (Å)": "5.020", "Q–N distance (Å)": "2.51", "formation energy (kJ/mol)": "-308"}
{"compound": "PrN", "a (Å)": "5.135", "Q–N distance (Å)": "2.57", "formation energy (kJ/mol)": "-297"}
{"compound": "PmN", "a (Å)": "5.054", "Q–N distance (Å)": "2.53", "formation energy (kJ/mol)": "-319"}
{"compound": "GdN", "a (Å)": "4.956", "Q–N distance (Å)": "2.48", "formation energy (kJ/mol)": "-337"}
{"compound": "DyN", "a (Å)": "4.868", "Q–N distance (Å)": "2.43", "formation energy (kJ/mol)": "-361"}
{"compound": "LuN", "a (Å)": "4.746", "Q–N distance (Å)": "2.37", "formation energy (kJ/mol)": "-387"}

Si3N4 with nitrides of the alkaline earth metals (±40 kJ/mol)

element  reaction                      energy per formula unit of product (kJ/mol)  change in volume (%)
Mg       7 Mg3N2 + Si3N4 -> 3 Mg7SiN6  22                                           -5.4
Ca       7 Ca3N2 + Si3N4 -> 3 Ca7SiN6  -197                                         -11.9
Sr       7 Sr3N2 + Si3N4 -> 3 Sr7SiN6  -218                                         -12.8

Crystal structures (±0.05 eV/atom)

Zr4Ru2N
Space group Fd-3m (No. 227), 112 atoms in the conventional cell, origin choice 2
Cell: a = 12.290 Å
Zr ×16 at 0.5000 0.2500 0.7500; neighbours 6 Ru at 2.68 Å, 12 Zr at 3.19–4.35 Å
Zr ×48 at 0.3750 0.3750 0.1902; neighbours 2 N at 2.29 Å, 4 Ru at 2.85–3.19 Å, 2 Zr at 3.19 Å
Ru ×32 at 0.2886 0.4614 0.9614; neighbours 9 Zr at 2.68–3.19 Å, 3 Ru at 3.00 Å
N ×16 at 0.0000 0.7500 0.2500; neighbours 6 Zr at 2.29 Å
Volume 116.0 Å³ per formula unit, formation energy -0.899 eV/atom
Same arrangement of atoms: Co2Nb4N, Co2Zr4N, Fe2Ti4O, Co2Ta4N

NS2
Space group P4_2nm (No. 102), 24 atoms in the conventional cell
Cell: a = 11.153 Å, c = 3.754 Å
S ×8 at 0.1501 0.3548 0.3337; neighbours 1 N at 1.67 Å, 1 S at 2.06 Å
S ×4 at 0.6791 0.6791 0.1500; neighbours 2 S at 2.06 Å
S ×4 at 0.8888 0.8888 0.0957; neighbours 2 N at 1.56 Å
N ×8 at 0.2431 0.0695 0.1590; neighbours 2 S at 1.56–1.67 Å
Volume 58.4 Å³ per formula unit, formation energy 0.515 eV/atom

NS7
Space group Pnma (No. 62), 32 atoms in the conventional cell
Cell: a = 7.267 Å, b = 12.525 Å, c = 8.048 Å
S ×8 at 0.3055 0.6294 0.2379; neighbours 1 N at 1.61 Å, 1 S at 2.06 Å
S ×8 at 0.2118 0.5963 0.4738; neighbours 2 S at 2.06–2.08 Å
S ×8 at 0.4350 0.6190 0.6315; neighbours 2 S at 2.05–2.08 Å
S ×4 at 0.3646 0.7500 0.7695; neighbours 2 S at 2.05 Å
N ×4 at 0.2798 0.7500 0.1733; neighbours 2 S at 1.61 Å
Volume 183.1 Å³ per formula unit, formation energy 0.298 eV/atom

NS
Space group P-1 (No. 2), 4 atoms in the conventional cell
Cell: a = 3.694 Å, b = 4.478 Å, c = 4.796 Å, α = 69.76 °, β = 67.36 °, γ = 81.35 °
S ×2 at 0.6886 0.7042 0.2885; neighbours 2 N at 1.64 Å, 1 S at 2.33 Å
N ×2 at 0.6269 0.3263 0.3513; neighbours 2 S at 1.64 Å
Volume 34.3 Å³ per formula unit, formation energy 0.796 eV/atom

NS
Space group P1 (No. 1), 36 atoms in the conventional cell
Cell: a = 3.998 Å, b = 4.495 Å, c = 33.861 Å, α = 90.39 °, β = 92.93 °, γ = 91.78 °
S ×1 at 0.2541 0.7797 0.0400; neighbours 1 N at 1.47 Å, 1 S at 2.26 Å
S ×1 at 0.8217 0.9028 0.2708; neighbours 2 N at 1.57–1.61 Å
S ×1 at 0.4205 0.4596 0.2256; neighbours 2 N at 1.58–1.61 Å
S ×1 at 0.4569 0.8143 0.9294; neighbours 2 N at 1.60 Å
S ×1 at 0.3970 0.4516 0.4275; neighbours 3 N at 1.63–1.68 Å
S ×1 at 0.1386 0.9357 0.4664; neighbours 2 N at 1.56 Å
S ×1 at 0.8568 0.0007 0.1490; neighbours 2 N at 1.56–1.61 Å
S ×1 at 0.5170 0.5808 0.0937; neighbours 1 N at 1.64 Å, 1 S at 2.26 Å
S ×1 at 0.8186 0.8893 0.6771; neighbours 2 N at 1.58–1.62 Å
S ×1 at 0.5030 0.3150 0.6241; neighbours 2 N at 1.59–1.61 Å
S ×1 at 0.3401 0.5184 0.3455; neighbours 1 N at 1.66 Å, 1 S at 2.10 Å
S ×1 at 0.6332 0.9121 0.3533; neighbours 1 N at 1.58 Å, 1 S at 2.10 Å
S ×1 at 0.9232 0.2632 0.8587; neighbours 1 N at 1.47 Å, 1 S at 2.23 Å
S ×1 at 0.7057 0.2371 0.5438; neighbours 2 N at 1.60–1.67 Å, 1 S at 2.26 Å
S ×1 at 0.1033 0.9067 0.5600; neighbours 1 N at 1.63 Å, 1 S at 2.26 Å
S ×1 at 0.6549 0.0433 0.8064; neighbours 1 N at 1.65 Å, 1 S at 2.23 Å
S ×1 at 0.3490 0.4387 0.7483; neighbours 2 N at 1.56–1.61 Å
S ×1 at 0.7235 0.3235 0.9699; neighbours 2 N at 1.60 Å
N ×1 at 0.2695 0.1074 0.0414; neighbours 1 S at 1.47 Å
N ×1 at 0.5418 0.5961 0.1848; neighbours 1 N at 1.32 Å, 1 S at 1.61 Å
N ×1 at 0.5664 0.6191 0.2649; neighbours 2 S at 1.58–1.61 Å
N ×1 at 0.1529 0.5906 0.4616; neighbours 2 S at 1.56–1.68 Å
N ×1 at 0.6884 0.6751 0.9646; neighbours 2 S at 1.60 Å
N ×1 at 0.3776 0.0899 0.4369; neighbours 2 S at 1.57–1.66 Å
N ×1 at 0.6984 0.8992 0.1079; neighbours 2 S at 1.56–1.64 Å
N ×1 at 0.7317 0.0440 0.6363; neighbours 2 S at 1.58 Å
N ×1 at 0.7614 0.8212 0.1882; neighbours 1 N at 1.32 Å, 1 S at 1.61 Å
N ×1 at 0.6709 0.0376 0.7160; neighbours 1 N at 1.31 Å, 1 S at 1.62 Å
N ×1 at 0.8250 0.0045 0.3153; neighbours 2 S at 1.57 Å
N ×1 at 0.9084 0.5903 0.8576; neighbours 1 S at 1.47 Å
N ×1 at 0.1545 0.5065 0.3881; neighbours 2 S at 1.63–1.66 Å
N ×1 at 0.3929 0.9980 0.5299; neighbours 2 S at 1.63–1.67 Å
N ×1 at 0.6039 0.4286 0.5812; neighbours 2 S at 1.60 Å
N ×1 at 0.4655 0.2572 0.7104; neighbours 1 N at 1.31 Å, 1 S at 1.61 Å
N ×1 at 0.4846 0.3525 0.7906; neighbours 2 S at 1.56–1.65 Å
N ×1 at 0.4895 0.1678 0.9350; neighbours 2 S at 1.60 Å
Volume 33.7 Å³ per formula unit, formation energy 0.854 eV/atom

NS
Space group P2_1/c (No. 14), 8 atoms in the conventional cell
Cell: a = 4.474 Å, b = 3.751 Å, c = 8.369 Å, β = 106.86 °
S ×4 at 0.7028 0.1240 0.1064; neighbours 2 N at 1.64 Å, 1 S at 2.34 Å
N ×4 at 0.3288 0.0443 0.0791; neighbours 2 S at 1.64 Å
Volume 33.6 Å³ per formula unit, formation energy 0.788 eV/atom

Si3N4 with nitrides of the alkaline earth metals (±3 kcal/mol)

Be: reaction Be3N2 + Si3N4 → 3 BeSiN2; energy per formula unit of product -14 kcal/mol; change in volume -5.8 %. Mg: reaction Mg3N2 + Si3N4 → 3 MgSiN2; energy per formula unit of product -22 kcal/mol; change in volume -5.1 %. Ca: reaction Ca3N2 + Si3N4 → 3 CaSiN2; energy per formula unit of product -27 kcal/mol; change in volume -12.9 %. Sr: reaction Sr3N2 + Si3N4 → 3 SrSiN2; energy per formula unit of product -34 kcal/mol; change in volume -12.5 %.

Ca3N2 with nitrides of group 13 (±7 kcal/mol)

| element | reaction | reaction energy per formula unit formed (kcal/mol) |
| --- | --- | --- |
| B | 2 BN + Ca3N2 → Ca3B2N4 | -44 |
| Al | 2 AlN + Ca3N2 → Ca3Al2N4 | -17 |
| Ga | 2 GaN + Ca3N2 → Ca3Ga2N4 | -22 |